Crystal structures (calculated, from a machine-learned potential, ±1.2 kcal/mol per atom)

### TmNiGe
Space group Pnma (No. 62), 12 atoms in the conventional cell
Cell: a = 6.762 Å, b = 4.184 Å, c = 7.174 Å
Tm ×4; neighbours 6 Ni at 2.87–3.12 Å, 6 Ge at 2.91–3.04 Å, 8 Tm at 3.44–4.70 Å
Ni ×4; neighbours 4 Ge at 2.42–2.64 Å, 6 Tm at 2.87–3.12 Å
Ge ×4; neighbours 4 Ni at 2.42–2.64 Å, 6 Tm at 2.91–3.04 Å
Volume 50.7 Å³ per formula unit, formation energy -62 kcal/mol

---

### Cs2NaMgF6
Space group Imm2 (No. 44), 20 atoms in the conventional cell
Cell: a = 6.222 Å, b = 8.337 Å, c = 6.602 Å
Cs ×4; neighbours 12 F at 3.01–3.60 Å
Na ×2; neighbours 4 F at 2.19–2.25 Å
Mg ×2; neighbours 6 F at 1.91–2.08 Å
F ×4; neighbours 1 Mg at 1.98 Å, 1 Na at 2.25 Å, 4 Cs at 3.01–3.60 Å
F ×4; neighbours 1 Mg at 1.91 Å, 1 Na at 2.19 Å, 4 Cs at 3.05–3.12 Å
F ×4; neighbours 1 Mg at 2.08 Å, 4 Cs at 3.01–3.28 Å
Volume 171.2 Å³ per formula unit, formation energy -668 kcal/mol

---

### NaAlSi2O6
Space group C2/c (No. 15), 160 atoms in the conventional cell
Cell: a = 19.241 Å, b = 13.419 Å, c = 13.625 Å, β = 134.37 °
Na ×8; neighbours 5 O at 2.34–2.80 Å
Na ×8; neighbours 5 O at 2.33–2.98 Å
Al ×8; neighbours 4 O at 1.73–1.75 Å
Al ×8; neighbours 4 O at 1.72–1.76 Å
Si ×8; neighbours 4 O at 1.60–1.63 Å
Si ×8; neighbours 4 O at 1.60–1.64 Å
Si ×8; neighbours 4 O at 1.58–1.65 Å
Si ×8; neighbours 4 O at 1.60–1.64 Å
O ×8; neighbours 1 Si at 1.61 Å, 1 Al at 1.75 Å, 1 Na at 2.40 Å
O ×8; neighbours 1 Si at 1.61 Å, 1 Al at 1.76 Å, 1 Na at 2.33 Å
O ×8; neighbours 1 Si at 1.60 Å, 1 Al at 1.73 Å, 1 Na at 2.39 Å
O ×8; neighbours 1 Si at 1.60 Å, 1 Al at 1.74 Å, 1 Na at 2.39 Å
O ×8; neighbours 1 Si at 1.60 Å, 1 Al at 1.74 Å, 1 Na at 2.34 Å
O ×8; neighbours 1 Si at 1.60 Å, 1 Al at 1.74 Å, 1 Na at 2.37 Å
O ×8; neighbours 1 Si at 1.58 Å, 1 Al at 1.72 Å
O ×8; neighbours 1 Si at 1.60 Å, 1 Al at 1.73 Å, 1 Na at 2.56 Å
O ×8; neighbours 2 Si at 1.62 Å, 1 Na at 2.98 Å
O ×8; neighbours 2 Si at 1.62 Å
O ×8; neighbours 2 Si at 1.63 Å, 1 Na at 2.80 Å
O ×8; neighbours 2 Si at 1.64 Å, 1 Na at 2.41 Å
Volume 157.1 Å³ per formula unit, formation energy -721 kcal/mol